Relaxed crystal structure (calculated, from a machine-learned potential, ±0.7 kcal/mol per atom)

### Li2NiCr3S6O24
Space group P1 (No. 1), 36 atoms in the conventional cell
Cell: a = 8.187 Å, b = 8.203 Å, c = 8.791 Å, α = 62.63 °, β = 89.60 °, γ = 60.33 °
Li ×1 at 0.8140 0.6125 0.6301; neighbours 4 O at 1.92–1.96 Å
Li ×1 at 0.2321 0.9480 0.6240; neighbours 4 O at 1.87–1.98 Å
Cr ×1 at 0.6411 0.7133 0.9389; neighbours 6 O at 2.00–2.25 Å
Cr ×1 at 0.3597 0.2847 0.0696; neighbours 6 O at 1.96–2.00 Å
Cr ×1 at 0.1539 0.6940 0.4523; neighbours 6 O at 1.94–2.00 Å
Ni ×1 at 0.8386 0.3126 0.5317; neighbours 6 O at 1.98–2.14 Å
S ×1 at 0.9660 0.7853 0.7510; neighbours 4 O at 1.45–1.51 Å
S ×1 at 0.4587 0.4966 0.2470; neighbours 4 O at 1.46–1.48 Å
S ×1 at 0.7493 0.8004 0.2541; neighbours 4 O at 1.44–1.48 Å
S ×1 at 0.2370 0.2248 0.7425; neighbours 4 O at 1.46–1.48 Å
S ×1 at 0.5368 0.4957 0.7471; neighbours 4 O at 1.44–1.50 Å
S ×1 at 0.0555 0.1955 0.2541; neighbours 4 O at 1.44–1.49 Å
O ×1 at 0.9972 0.9629 0.6953; neighbours 1 S at 1.46 Å, 1 Li at 1.98 Å, 1 Ni at 2.13 Å
O ×1 at 0.9746 0.7332 0.6065; neighbours 1 S at 1.51 Å, 1 Li at 1.96 Å, 1 Cr at 2.00 Å
O ×1 at 0.6541 0.3271 0.3737; neighbours 1 S at 1.46 Å, 1 Ni at 1.98 Å
O ×1 at 0.9555 0.7303 0.2938; neighbours 1 S at 1.47 Å, 1 Cr at 1.96 Å
O ×1 at 0.5145 0.3770 0.9205; neighbours 1 S at 1.45 Å, 1 Cr at 1.98 Å
O ×1 at 0.7714 0.8507 0.7730; neighbours 1 S at 1.45 Å, 1 Cr at 2.05 Å
O ×1 at 0.3347 0.6443 0.3088; neighbours 1 S at 1.47 Å, 1 Cr at 1.95 Å
O ×1 at 0.6214 0.0193 0.2308; neighbours 1 S at 1.47 Å, 1 Cr at 1.98 Å
O ×1 at 0.7009 0.8066 0.0937; neighbours 1 S at 1.44 Å, 1 Cr at 2.00 Å
O ×1 at 0.9064 0.3866 0.0914; neighbours 1 S at 1.44 Å, 1 Cr at 2.16 Å
O ×1 at 0.3666 0.3878 0.2297; neighbours 1 S at 1.48 Å, 1 Cr at 1.96 Å
O ×1 at 0.7220 0.6451 0.4083; neighbours 1 S at 1.48 Å, 1 Li at 1.95 Å, 1 Ni at 2.06 Å
O ×1 at 0.2760 0.3777 0.6010; neighbours 1 S at 1.48 Å, 1 Cr at 1.94 Å
O ×1 at 0.6240 0.6115 0.7591; neighbours 1 S at 1.48 Å, 1 Li at 1.92 Å, 1 Cr at 2.13 Å
O ×1 at 0.1180 0.5885 0.9147; neighbours 1 S at 1.46 Å, 1 Cr at 2.00 Å
O ×1 at 0.3035 0.1898 0.9151; neighbours 1 S at 1.46 Å, 1 Cr at 2.00 Å
O ×1 at 0.3470 0.0160 0.7490; neighbours 1 S at 1.46 Å, 1 Li at 1.87 Å, 1 Cr at 2.25 Å
O ×1 at 0.6542 0.3488 0.6876; neighbours 1 S at 1.44 Å, 1 Ni at 2.04 Å
O ×1 at 0.2540 0.1283 0.2325; neighbours 1 S at 1.48 Å, 1 Cr at 1.96 Å
O ×1 at 0.4669 0.6335 0.0710; neighbours 1 S at 1.46 Å, 1 Cr at 2.00 Å
O ×1 at 0.0260 0.3110 0.7020; neighbours 1 S at 1.48 Å, 1 Li at 1.96 Å, 1 Ni at 2.14 Å
O ×1 at 0.3378 0.6784 0.6147; neighbours 1 S at 1.50 Å, 1 Li at 1.98 Å, 1 Cr at 2.00 Å
O ×1 at 0.0478 0.2342 0.4044; neighbours 1 S at 1.49 Å, 1 Li at 1.97 Å, 1 Ni at 2.04 Å
O ×1 at 0.0328 0.0115 0.3060; neighbours 1 S at 1.47 Å, 1 Cr at 1.95 Å
Volume 436.6 Å³ per formula unit, formation energy −1487 kcal/mol